Crystal structures (calculated, machine-learned potential, ±0.05 eV per atom)

Mo2WTe2Se4
Space group P3m1 (No. 156), 9 atoms in the conventional cell
Cell: a = 3.349 Å, c = 29.147 Å
Te ×1 at 0.3333 0.6667 0.5117; neighbours 3 Mo at 2.69 Å
Te ×1 at 0.3333 0.6667 0.6396; neighbours 3 Mo at 2.68 Å
Mo ×1 at 0.0000 0.0000 0.1228; neighbours 6 Se at 2.54 Å
Mo ×1 at 0.0000 0.0000 0.5757; neighbours 6 Te at 2.68 Å, 6 Mo at 3.35 Å
W ×1 at 0.3333 0.6667 0.3425; neighbours 6 Se at 2.54 Å
Se ×1 at 0.0000 0.0000 0.3990; neighbours 3 W at 2.54 Å
Se ×1 at 0.3333 0.6667 0.0665; neighbours 3 Mo at 2.54 Å
Se ×1 at 0.3333 0.6667 0.1791; neighbours 3 Mo at 2.54 Å
Se ×1 at 0.0000 0.0000 0.2860; neighbours 3 W at 2.54 Å
Volume 283.2 Å³ per formula unit, formation energy -4.70 eV per formula unit

---

YOsB4
Space group Pbam (No. 55), 24 atoms in the conventional cell
Cell: a = 5.944 Å, b = 11.498 Å, c = 3.551 Å
Y ×4 at 0.1287 0.6498 0.5000; neighbours 14 B at 2.63–2.77 Å, 4 Os at 2.96–3.11 Å, 5 Y at 3.55–3.77 Å
B ×4 at 0.4753 0.6915 0.0000; neighbours 3 B at 1.74–1.87 Å, 2 Os at 2.32 Å, 4 Y at 2.70–2.76 Å
B ×4 at 0.2893 0.8144 0.0000; neighbours 3 B at 1.79–1.87 Å, 2 Os at 2.25 Å, 4 Y at 2.72–2.77 Å
B ×4 at 0.3633 0.9700 0.0000; neighbours 3 B at 1.73–1.84 Å, 2 Os at 2.33 Å, 4 Y at 2.73–2.75 Å
B ×4 at 0.3877 0.5468 0.0000; neighbours 3 B at 1.72–1.74 Å, 4 Os at 2.39–2.40 Å, 2 Y at 2.63 Å
Os ×4 at 0.1406 0.9068 0.5000; neighbours 10 B at 2.25–2.40 Å, 3 Os at 2.72–3.55 Å, 4 Y at 2.96–3.11 Å
Volume 60.7 Å³ per formula unit, formation energy -3.63 eV per formula unit

---

Mg30CdSnO32
Space group P4/mmm (No. 123), 64 atoms in the conventional cell
Cell: a = 8.501 Å, c = 8.510 Å
Mg ×2 at 0.5000 0.0000 0.0000; neighbours 6 O at 1.95–2.16 Å
Mg ×2 at 0.5000 0.0000 0.5000; neighbours 6 O at 1.99–2.15 Å
Mg ×1 at 0.0000 0.0000 0.0000; neighbours 6 O at 2.09–2.13 Å
Mg ×1 at 0.0000 0.0000 0.5000; neighbours 6 O at 2.10–2.12 Å
Mg ×8 at 0.5000 0.7577 0.2524; neighbours 6 O at 2.06–2.19 Å
Mg ×8 at 0.0000 0.7510 0.2504; neighbours 6 O at 2.12–2.13 Å
Mg ×4 at 0.7547 0.7547 0.0000; neighbours 6 O at 2.09–2.17 Å
Mg ×4 at 0.7527 0.7527 0.5000; neighbours 6 O at 2.10–2.15 Å
Cd ×1 at 0.5000 0.5000 0.5000; neighbours 6 O at 2.08–2.26 Å
Sn ×1 at 0.5000 0.5000 0.0000; neighbours 6 O at 2.18–2.30 Å
O ×4 at 0.7706 0.5000 0.0000; neighbours 5 Mg at 1.95–2.17 Å, 1 Sn at 2.30 Å
O ×4 at 0.7663 0.5000 0.5000; neighbours 5 Mg at 1.99–2.15 Å, 1 Cd at 2.26 Å
O ×4 at 0.7538 0.0000 0.0000; neighbours 6 Mg at 2.09–2.16 Å
O ×4 at 0.7530 0.0000 0.5000; neighbours 6 Mg at 2.10–2.15 Å
O ×8 at 0.7496 0.7496 0.2500; neighbours 6 Mg at 2.12 Å
O ×2 at 0.5000 0.5000 0.2559; neighbours 1 Cd at 2.08 Å, 1 Sn at 2.18 Å, 4 Mg at 2.19 Å
O ×4 at 0.5000 0.0000 0.2512; neighbours 6 Mg at 2.06–2.14 Å
O ×2 at 0.0000 0.0000 0.2503; neighbours 6 Mg at 2.12 Å
Volume 614.9 Å³ per formula unit, formation energy -188.03 eV per formula unit
Same arrangement of atoms: Mg30CdNbO32, LiMg30TiO32, SrMg30HfO32, SrMg30NiO32

---

La4BrCl3O4
Space group P4mm (No. 99), 12 atoms in the conventional cell
Cell: a = 4.103 Å, c = 13.968 Å
La ×1 at 0.0000 0.0000 0.0821; neighbours 4 O at 2.38 Å, 5 Cl at 3.20–3.75 Å, 1 Br at 3.25 Å
La ×1 at 0.0000 0.0000 0.5927; neighbours 4 O at 2.38 Å, 5 Cl at 3.09–3.19 Å, 1 Br at 3.89 Å
La ×1 at 0.5000 0.5000 0.4196; neighbours 4 O at 2.38 Å, 4 Br at 3.25 Å, 2 Cl at 3.37–3.73 Å
La ×1 at 0.5000 0.5000 0.9096; neighbours 4 O at 2.38 Å, 6 Cl at 3.11–3.76 Å
Br ×1 at 0.0000 0.0000 0.3144; neighbours 6 La at 3.25–3.89 Å
Cl ×1 at 0.0000 0.0000 0.8136; neighbours 6 La at 3.09–3.75 Å
Cl ×1 at 0.5000 0.5000 0.1786; neighbours 6 La at 3.20–3.76 Å
Cl ×1 at 0.5000 0.5000 0.6870; neighbours 6 La at 3.11–3.73 Å
O ×2 at 0.5000 0.0000 0.9954; neighbours 4 La at 2.38 Å
O ×2 at 0.5000 0.0000 0.5058; neighbours 4 La at 2.38 Å
Volume 235.2 Å³ per formula unit, formation energy -41.62 eV per formula unit

---

HoMn2Si2
Space group I4/mmm (No. 139), 10 atoms in the conventional cell
Cell: a = 3.882 Å, c = 10.399 Å
Ho ×2 at 0.0000 0.0000 0.0000; neighbours 8 Si at 3.00 Å, 8 Mn at 3.24 Å, 4 Ho at 3.88 Å
Mn ×4 at 0.0000 0.5000 0.2500; neighbours 4 Si at 2.39 Å, 4 Mn at 2.74 Å, 4 Ho at 3.24 Å
Si ×4 at 0.5000 0.5000 0.1163; neighbours 4 Mn at 2.39 Å, 1 Si at 2.42 Å, 4 Ho at 3.00 Å
Volume 78.3 Å³ per formula unit, formation energy -3.27 eV per formula unit
Same arrangement of atoms: EuMn2Ge2, YbZn2Ga2, TbFe2Ge2, DyAg2Si2

---

Ba4AlIr2O10
Space group Cmc2_1 (No. 36), 68 atoms in the conventional cell
Cell: a = 5.681 Å, b = 13.334 Å, c = 12.885 Å
Ba ×4 at 0.0000 0.0115 0.8819; neighbours 11 O at 2.71–3.59 Å
Ba ×4 at 0.0000 0.4942 0.1152; neighbours 11 O at 2.73–3.53 Å
Ba ×4 at 0.0000 0.2120 0.6378; neighbours 10 O at 2.56–2.87 Å
Ba ×4 at 0.0000 0.2871 0.3564; neighbours 10 O at 2.64–3.00 Å
Al ×4 at 0.5000 0.3891 0.6533; neighbours 5 O at 1.76–1.96 Å
Ir ×4 at 0.5000 0.2468 0.5021; neighbours 6 O at 1.95–2.04 Å, 1 Ir at 2.51 Å
Ir ×4 at 0.5000 0.1298 0.3489; neighbours 6 O at 1.94–2.09 Å, 1 Ir at 2.51 Å
O ×4 at 0.5000 0.2081 0.6483; neighbours 1 Ir at 1.95 Å, 4 Ba at 2.68–2.84 Å
O ×4 at 0.5000 0.2864 0.3491; neighbours 2 Ir at 2.04–2.09 Å, 4 Ba at 2.72–2.84 Å
O ×8 at 0.2807 0.3559 0.5406; neighbours 1 Al at 1.96 Å, 1 Ir at 1.98 Å, 4 Ba at 2.73–3.00 Å
O ×8 at 0.2667 0.1362 0.4651; neighbours 2 Ir at 2.00–2.04 Å, 4 Ba at 2.71–2.92 Å
O ×4 at 0.0000 0.0212 0.6589; neighbours 1 Al at 1.76 Å, 5 Ba at 2.56–3.59 Å
O ×4 at 0.0000 0.4845 0.3424; neighbours 1 Ir at 1.94 Å, 5 Ba at 2.64–3.53 Å
O ×8 at 0.2548 0.3644 0.7472; neighbours 1 Al at 1.87 Å, 1 Ir at 1.95 Å, 4 Ba at 2.83–2.97 Å
Volume 244.0 Å³ per formula unit, formation energy -39.94 eV per formula unit